## Relaxed crystal structures (computed, ±0.7 kcal/mol per atom)

### Na8BiO3
Space group C2 (No. 5), 24 atoms in the conventional cell
Cell: a = 9.209 Å, b = 7.891 Å, c = 6.344 Å, β = 90.62 °
Na ×4; neighbours 3 O at 2.39–2.45 Å, 9 Na at 2.89–3.59 Å, 1 Bi at 3.21 Å
Na ×4; neighbours 2 O at 2.20–2.26 Å, 8 Na at 2.77–3.59 Å, 2 Bi at 3.24–3.72 Å
Na ×4; neighbours 2 O at 2.30 Å, 7 Na at 2.77–3.62 Å, 2 Bi at 3.45–3.48 Å
Na ×4; neighbours 2 O at 2.27–2.33 Å, 7 Na at 2.77–3.62 Å, 2 Bi at 3.12–3.71 Å
Bi ×2; neighbours 14 Na at 3.12–3.72 Å
O ×2; neighbours 6 Na at 2.31–2.45 Å
O ×4; neighbours 6 Na at 2.20–2.40 Å
Volume 230.5 Å³ per formula unit, formation energy -284 kcal/mol

### Na2BiO3
Space group C2/c (No. 15), 48 atoms in the conventional cell
Cell: a = 5.871 Å, b = 10.159 Å, c = 11.100 Å, β = 99.55 °
Na ×8; neighbours 6 O at 2.40–2.72 Å
Na ×4; neighbours 6 O at 2.37–2.69 Å
Na ×4; neighbours 6 O at 2.42–2.47 Å
Bi ×4; neighbours 6 O at 2.34–2.38 Å
Bi ×4; neighbours 6 O at 2.11–2.13 Å
O ×8; neighbours 2 Bi at 2.13–2.38 Å, 4 Na at 2.37–2.59 Å
O ×8; neighbours 2 Bi at 2.11–2.34 Å, 4 Na at 2.40–2.69 Å
O ×8; neighbours 2 Bi at 2.12–2.38 Å, 4 Na at 2.40–2.72 Å
Volume 81.6 Å³ per formula unit, formation energy -206 kcal/mol

### Na7Pb10Bi3P12O48
Space group P1 (No. 1), 80 atoms in the conventional cell
Cell: a = 9.530 Å, b = 9.599 Å, c = 13.971 Å, α = 89.95 °, β = 89.85 °, γ = 60.32 °
Na: neighbours 6 to 9 O at 2.22–3.00 Å
Bi: neighbours 8 to 9 O at 2.20–2.92 Å
P: neighbours 4 O at 1.51–1.57 Å
Pb: neighbours 6 O at 2.21–3.07 Å
O: neighbours 1 P at 1.51–1.57 Å, 0 to 2 Na at 2.22–3.00 Å, 0 to 2 Pb at 2.21–3.07 Å, 0 to 1 Bi at 2.20–2.92 Å
Volume 1110.3 Å³ per formula unit, formation energy -4020 kcal/mol

### Na7Pb10Bi3P12O48
Space group P1 (No. 1), 80 atoms in the conventional cell
Cell: a = 9.526 Å, b = 9.571 Å, c = 14.025 Å, α = 89.77 °, β = 89.92 °, γ = 60.56 °
Na: neighbours 6 to 9 O at 2.19–2.97 Å
Bi: neighbours 8 to 9 O at 2.22–2.89 Å
P: neighbours 4 O at 1.50–1.57 Å
Pb: neighbours 6 O at 2.21–3.07 Å
O: neighbours 1 P at 1.50–1.57 Å, 0 to 3 Na at 2.19–2.97 Å, 0 to 2 Pb at 2.21–3.07 Å, 0 to 1 Bi at 2.22–2.89 Å
Volume 1113.6 Å³ per formula unit, formation energy -4016 kcal/mol

### NaSrPrBiO6
Space group Pnnn (No. 48), 40 atoms in the conventional cell
Cell: a = 8.244 Å, b = 8.331 Å, c = 8.348 Å
Na ×2; neighbours 4 O at 2.51 Å
Na ×2; neighbours 4 O at 2.40 Å
Sr ×2; neighbours 8 O at 2.59–2.74 Å
Sr ×2; neighbours 12 O at 2.68–3.19 Å
Pr ×4; neighbours 6 O at 2.19 Å
Bi ×4; neighbours 6 O at 2.08 Å
O ×8; neighbours 1 Bi at 2.08 Å, 1 Pr at 2.19 Å, 2 Sr at 2.59–2.68 Å
O ×8; neighbours 1 Bi at 2.09 Å, 1 Pr at 2.20 Å, 1 Na at 2.51 Å, 2 Sr at 2.74–3.19 Å
O ×8; neighbours 1 Bi at 2.08 Å, 1 Pr at 2.20 Å, 1 Na at 2.40 Å, 1 Sr at 2.84 Å
Volume 143.3 Å³ per formula unit, formation energy -523 kcal/mol

### NaSrPrBiO6
Space group F-43m (No. 216), 40 atoms in the conventional cell
Cell: a = 8.442 Å
Na ×4; neighbours 12 O at 2.99 Å
Sr ×4; neighbours 12 O at 2.99 Å
Pr ×4; neighbours 6 O at 2.16 Å
Bi ×4; neighbours 6 O at 2.06 Å
O ×24; neighbours 1 Bi at 2.06 Å, 1 Pr at 2.16 Å, 2 Na at 2.99 Å, 2 Sr at 2.99 Å
Volume 150.4 Å³ per formula unit, formation energy -507 kcal/mol
Same arrangement of atoms: BaSmEuSbO6, KCaZrSbO6, KLaSmFeO6, SrCaHfZrO6